## Relaxed crystal structure (calculated, ±3 kJ/mol per atom)

### Rb2MgZn2Ti2O2F10
Space group Cm (No. 8), 38 atoms in the conventional cell
Cell: a = 13.046 Å, b = 7.458 Å, c = 7.189 Å, β = 122.69 °
Rb ×2 at 0.0350 0.0000 0.1282; neighbours 6 F at 2.67–3.34 Å
Rb ×2 at 0.8168 0.0000 0.5120; neighbours 7 F at 2.93–3.49 Å, 1 O at 3.00 Å
Mg ×2 at 0.7749 0.5000 0.7017; neighbours 3 F at 2.03–2.14 Å, 1 O at 2.15 Å
Ti ×2 at 0.0005 0.5000 0.5351; neighbours 2 O at 1.80–1.92 Å, 4 F at 1.94–1.97 Å
Ti ×2 at 0.0203 0.5000 0.0509; neighbours 2 O at 1.80–2.06 Å, 4 F at 2.01–2.15 Å
Zn ×4 at 0.7586 0.2458 0.0275; neighbours 6 F at 1.97–2.07 Å
O ×2 at 0.0485 0.5000 0.3253; neighbours 2 Ti at 1.80–1.92 Å, 1 Rb at 3.00 Å
O ×2 at 0.9437 0.5000 0.7144; neighbours 2 Ti at 1.80–2.06 Å, 1 Mg at 2.15 Å
F ×4 at 0.1256 0.6770 0.7068; neighbours 1 Ti at 1.94 Å, 1 Zn at 2.07 Å
F ×2 at 0.8230 0.0000 0.1024; neighbours 2 Zn at 1.97 Å, 2 Rb at 2.67–2.99 Å
F ×4 at 0.1403 0.6952 0.1103; neighbours 1 Zn at 1.97 Å, 1 Ti at 2.01 Å, 2 Rb at 2.70–2.93 Å
F ×4 at 0.8751 0.6934 0.9252; neighbours 1 Mg at 2.03 Å, 1 Zn at 2.07 Å, 1 Ti at 2.15 Å, 2 Rb at 2.90–3.49 Å
F ×4 at 0.8816 0.6858 0.3495; neighbours 1 Ti at 1.97 Å, 1 Zn at 2.04 Å, 1 Rb at 2.94 Å
F ×2 at 0.2075 0.0000 0.9147; neighbours 2 Zn at 2.03 Å, 1 Mg at 2.14 Å, 1 Rb at 3.34 Å
Volume 294.3 Å³ per formula unit, formation energy -5349 kJ/mol